# Relaxed crystal structures (computed, ±0.03 eV per atom)

Na2LiTmCl6
Space group Fm-3m (No. 225), 40 atoms in the conventional cell
Cell: a = 10.056 Å
Na ×8 at 0.2500 0.2500 0.7500
Li ×4 at 0.0000 0.0000 0.5000; neighbours 6 Cl at 2.47 Å
Tm ×4 at 0.5000 0.5000 0.0000; neighbours 6 Cl at 2.56 Å
Cl ×24 at 0.7547 0.0000 0.5000; neighbours 1 Li at 2.47 Å, 1 Tm at 2.56 Å
Volume 254.2 Å³ per formula unit, formation energy -22.01 eV per formula unit

Tl2Ba2Ca3Ti4O12
Space group I4/mmm (No. 139), 46 atoms in the conventional cell
Cell: a = 3.880 Å, c = 45.275 Å
Ba ×4 at 0.0000 0.0000 0.1739; neighbours 5 O at 2.39–2.91 Å
Ca ×4 at 0.0000 0.0000 0.0741; neighbours 8 O at 2.36–2.62 Å
Ca ×2 at 0.0000 0.0000 0.0000; neighbours 8 O at 2.51 Å
Ti ×4 at 0.5000 0.5000 0.0318; neighbours 4 O at 1.95 Å, 1 Ti at 2.88 Å
Ti ×4 at 0.0000 0.0000 0.3863; neighbours 5 O at 1.75–1.99 Å
Tl ×4 at 0.5000 0.5000 0.2249; neighbours 5 O at 2.19–2.74 Å
O ×8 at 0.0000 0.5000 0.3961; neighbours 2 Ti at 1.99 Å, 2 Ca at 2.36 Å
O ×8 at 0.5000 0.0000 0.0352; neighbours 2 Ti at 1.95 Å, 4 Ca at 2.51–2.62 Å
O ×4 at 0.0000 0.0000 0.2267; neighbours 5 Tl at 2.19–2.74 Å, 1 Ba at 2.39 Å
O ×4 at 0.0000 0.0000 0.3478; neighbours 1 Ti at 1.75 Å, 4 Ba at 2.91 Å
Volume 340.8 Å³ per formula unit, formation energy -62.46 eV per formula unit

ErAsS
Space group P2_1/m (No. 11), 6 atoms in the conventional cell
Cell: a = 3.798 Å, b = 3.773 Å, c = 8.298 Å, β = 90.69 °
Er ×2 at 0.2592 0.2500 0.7105; neighbours 5 S at 2.76–2.79 Å, 4 As at 3.02–3.08 Å
As ×2 at 0.7784 0.2500 0.9979; neighbours 4 As at 2.53–2.83 Å, 4 Er at 3.02–3.08 Å
S ×2 at 0.2457 0.2500 0.3736; neighbours 5 Er at 2.76–2.79 Å
Volume 59.5 Å³ per formula unit, formation energy -5.42 eV per formula unit

---

# Mixtures of solids and their lowest-energy products at 0 K

TmCl3 + Tl: no products of lower energy found

ZnS + Li2S: no products of lower energy found

OsS2 + 2 Cs2S → Os + 4 CsS
Formation energies (eV): OsS2 -1.441; Cs2S -3.743; Os 0.000; CsS -2.327.
ΔE = 1×(0.000) + 4×(-2.327) − 1×(-1.441) − 2×(-3.743) ≈ -0.38 ± 0.3 eV

PtSe2 + NiSe: no products of lower energy found

CaO + In2O3 → CaIn2O4
Formation energies (eV): CaO -6.58; In2O3 -9.62; CaIn2O4 -16.23.
ΔE = 1×(-16.23) − 1×(-6.58) − 1×(-9.62) = -0.03 ± 0.12 eV

Ca3N2 + 2 Tb → 3 Ca + 2 TbN
Formation energies (eV): Ca3N2 -4.216; Tb 0.000; Ca 0.000; TbN -3.655.
ΔE = 3×(0.000) + 2×(-3.655) − 1×(-4.216) − 2×(0.000) ≈ -3.09 ± 0.6 eV

SrF2 + K: no products of lower energy found

MnBr2 + HfBr4: no products of lower energy found